Lowest-energy products of mixtures of solids, 0 K (computed, from a machine-learned potential)

BaCl2 + Tl: no products of lower energy found

ZrSe2 + 4 Rb ⟶ Zr + 2 Rb2Se
Formation energies (kJ/mol): ZrSe2 -440.3; Rb 0.0; Zr 0.0; Rb2Se -361.6.
ΔE = 1×(0.0) + 2×(-361.6) − 1×(-440.3) − 4×(0.0) ≈ -283 ± 30 kJ/mol

AsCl5 + 2 EuCl2 ⟶ AsCl3 + 2 EuCl3
Formation energies (kJ/mol): AsCl5 -342.1; EuCl2 -825.5; AsCl3 -325.9; EuCl3 -928.4.
ΔE = 1×(-325.9) + 2×(-928.4) − 1×(-342.1) − 2×(-825.5) ≈ -190 ± 8 kJ/mol

EuSe + Pm: no products of lower energy found